Bond lengths by coordination number (computed)

{"bond": "Ti(III)–O", "neighbours": "4", "average length, median (Å)": "1.91", "average length, middle 80% (Å)": "1.82–1.94", "crystals": "21", "example": "LiBa3Ti3O8"}
{"bond": "Ti(III)–O", "neighbours": "5", "average length, median (Å)": "1.96", "average length, middle 80% (Å)": "1.88–2.00", "crystals": "21", "example": "Ba3MgTi2O7"}
{"bond": "Ti(III)–O", "neighbours": "6", "average length, median (Å)": "2.04", "average length, middle 80% (Å)": "2.00–2.07", "crystals": "143", "example": "Na3TiP8O23"}

* * *

bond      neighbours  average length, median (Å)  average length, middle 80% (Å)  crystals  example
Mn(II)–O  4           2.06                        2.02–2.09                       103       Na2MnO2
Mn(II)–O  5           2.15                        2.10–2.19                       82        MgY2Mn2O6
Mn(II)–O  6           2.20                        2.15–2.25                       203       KMn6P7O24

* * *

bond      neighbours  average length, median (Å)  average length, middle 80% (Å)  crystals  example
Mn(IV)–O  4           1.79                        1.77–1.80                       4         Na10Mn2O9
Mn(IV)–O  5           1.85                        1.82–1.91                       4         SrCa7Mn6Al2O23
Mn(IV)–O  6           1.90                        1.87–1.93                       147       MnSi2O6